## Relaxed crystal structures (calculated, ±3 kJ/mol per atom)

### Li3CuNi3O8
Space group P-1 (No. 2), 15 atoms in the conventional cell
Cell: a = 5.649 Å, b = 5.673 Å, c = 5.734 Å, α = 92.20 °, β = 118.79 °, γ = 118.31 °
Li ×1; neighbours 6 O at 2.03–2.21 Å
Li ×1; neighbours 6 O at 2.03–2.24 Å
Li ×1; neighbours 6 O at 2.03–2.21 Å
Cu ×1; neighbours 6 O at 1.86–2.05 Å
Ni ×1; neighbours 6 O at 1.88–2.10 Å
Ni ×1; neighbours 6 O at 1.88–2.09 Å
Ni ×1; neighbours 6 O at 1.89–2.10 Å
O ×2; neighbours 3 Ni at 1.89–2.10 Å, 3 Li at 2.03–2.21 Å
O ×2; neighbours 1 Cu at 1.86 Å, 2 Ni at 1.89–2.09 Å, 2 Li at 2.03–2.09 Å
O ×2; neighbours 1 Cu at 1.86 Å, 2 Ni at 1.89–2.10 Å, 2 Li at 2.03–2.21 Å
O ×2; neighbours 2 Ni at 1.88 Å, 1 Cu at 2.05 Å, 2 Li at 2.09–2.24 Å
Volume 133.0 Å³ per formula unit, formation energy -1832 kJ/mol

### RbW4O12
Space group P-31m (No. 162), 153 atoms in the conventional cell
Cell: a = 7.401 Å, c = 45.244 Å
Rb ×2; neighbours 18 O at 3.03–3.74 Å
Rb ×2; neighbours 18 O at 3.26–3.70 Å
Rb ×2; neighbours 18 O at 3.18–3.71 Å
Rb ×2; neighbours 18 O at 3.28–3.70 Å
Rb ×1; neighbours 18 O at 3.29–3.70 Å
W ×6; neighbours 6 O at 1.80–2.05 Å
W ×6; neighbours 6 O at 1.80–2.04 Å
W ×6; neighbours 6 O at 1.82–2.03 Å
W ×6; neighbours 6 O at 1.83–2.01 Å
W ×6; neighbours 6 O at 1.83–2.02 Å
W ×6; neighbours 6 O at 1.81–2.03 Å
O ×12; neighbours 2 W at 1.80–2.04 Å, 1 Rb at 3.30 Å
O ×12; neighbours 2 W at 1.80–2.05 Å, 1 Rb at 3.28 Å
O ×12; neighbours 2 W at 1.81–2.03 Å, 1 Rb at 3.03 Å
O ×12; neighbours 2 W at 1.83–2.02 Å, 2 Rb at 3.26–3.39 Å
O ×12; neighbours 2 W at 1.83–2.01 Å, 2 Rb at 3.29–3.33 Å
O ×12; neighbours 2 W at 1.82–2.03 Å, 2 Rb at 3.18–3.61 Å
O ×6; neighbours 2 W at 1.87–1.92 Å, 2 Rb at 3.74 Å
O ×6; neighbours 2 W at 1.90 Å, 2 Rb at 3.70 Å
O ×6; neighbours 2 W at 1.89–1.91 Å, 2 Rb at 3.70 Å
O ×6; neighbours 2 W at 1.89 Å, 2 Rb at 3.70 Å
O ×6; neighbours 2 W at 1.87–1.90 Å
O ×3; neighbours 2 W at 1.89 Å
O ×3; neighbours 2 W at 1.90 Å, 2 Rb at 3.70 Å
Volume 238.5 Å³ per formula unit, formation energy -3707 kJ/mol

### YAs2O2
Space group Cc (No. 9), 40 atoms in the conventional cell
Cell: a = 8.580 Å, b = 11.041 Å, c = 8.445 Å, β = 106.02 °
Y ×4; neighbours 4 O at 2.22–2.29 Å
Y ×4; neighbours 4 O at 2.17–2.23 Å, 1 As at 2.90 Å
As ×4; neighbours 1 O at 1.81 Å, 2 As at 2.43–2.46 Å
As ×4; neighbours 1 O at 1.96 Å, 1 As at 2.43 Å, 1 Y at 2.90 Å
As ×4; neighbours 1 O at 1.84 Å, 1 As at 2.43 Å
As ×4; neighbours 1 O at 1.80 Å, 2 As at 2.43–2.46 Å
O ×4; neighbours 1 As at 1.81 Å, 2 Y at 2.21–2.27 Å
O ×4; neighbours 1 As at 1.96 Å, 2 Y at 2.22 Å
O ×4; neighbours 1 As at 1.84 Å, 2 Y at 2.17–2.27 Å
O ×4; neighbours 1 As at 1.80 Å, 2 Y at 2.23–2.29 Å
Volume 96.1 Å³ per formula unit, formation energy -812 kJ/mol

### Na3FeZr3P6O24
Space group P1 (No. 1), 74 atoms in the conventional cell
Cell: a = 8.429 Å, b = 9.076 Å, c = 15.146 Å, α = 80.44 °, β = 82.04 °, γ = 64.68 °
Na: neighbours 4 to 8 O at 2.16–3.04 Å
Zr: neighbours 6 to 7 O at 1.89–2.89 Å
Fe: neighbours 5 to 6 O at 1.87–2.40 Å
P: neighbours 3 to 4 O at 1.47–1.87 Å
O: neighbours 0 to 1 O at 1.46 Å, 0 to 2 P at 1.47–1.87 Å, 0 to 3 Zr at 1.89–2.89 Å, 0 to 2 Na at 2.16–3.04 Å, 0 to 1 Fe at 1.87–2.40 Å
Volume 514.9 Å³ per formula unit, formation energy -8883 kJ/mol

### CsNaICl
Space group P4/mmm (No. 123), 4 atoms in the conventional cell
Cell: a = 4.672 Å, c = 7.351 Å
Cs ×1; neighbours 4 Cl at 3.30 Å, 2 I at 3.68 Å
Na ×1; neighbours 4 I at 3.30 Å
I ×1; neighbours 4 Na at 3.30 Å, 2 Cs at 3.68 Å
Cl ×1; neighbours 4 Cs at 3.30 Å
Volume 160.4 Å³ per formula unit, formation energy -695 kJ/mol

### Ca5Bi6Cl12O8
Space group Immm (No. 71), 62 atoms in the conventional cell
Cell: a = 5.488 Å, b = 11.014 Å, c = 21.594 Å
Ca ×4; neighbours 4 O at 2.39 Å, 4 Cl at 2.90–3.07 Å
Ca ×4; neighbours 6 Cl at 2.55–2.95 Å
Ca ×2; neighbours 6 Cl at 2.66–2.74 Å
Bi ×8; neighbours 4 O at 2.23–2.27 Å, 4 Cl at 3.04–3.22 Å
Bi ×4; neighbours 4 O at 2.25 Å, 2 Cl at 3.11 Å
Cl ×4; neighbours 4 Bi at 3.04–3.11 Å
Cl ×8; neighbours 2 Ca at 2.70–2.90 Å, 2 Bi at 3.18 Å
Cl ×4; neighbours 3 Ca at 2.71–3.07 Å, 2 Bi at 3.22 Å
Cl ×4; neighbours 3 Ca at 2.66–2.76 Å
Cl ×2; neighbours 2 Ca at 2.55 Å
Cl ×2; neighbours 4 Ca at 2.74–2.95 Å
O ×16; neighbours 3 Bi at 2.23–2.27 Å, 1 Ca at 2.39 Å
Volume 652.6 Å³ per formula unit, formation energy -6068 kJ/mol

### Ba2CaCuCr2F14
Space group C2/c (No. 15), 80 atoms in the conventional cell
Cell: a = 13.703 Å, b = 5.301 Å, c = 14.662 Å, β = 91.52 °
Ba ×8; neighbours 12 F at 2.64–3.37 Å
Ca ×4; neighbours 8 F at 2.25–2.52 Å
Cr ×8; neighbours 6 F at 1.87–1.92 Å
Cu ×4; neighbours 6 F at 1.87–2.32 Å
F ×8; neighbours 1 Cr at 1.87 Å, 3 Ba at 2.70–3.37 Å
F ×8; neighbours 1 Cr at 1.89 Å, 1 Ca at 2.33 Å, 1 Ba at 2.64 Å
F ×8; neighbours 1 Cr at 1.91 Å, 1 Cu at 1.97 Å, 1 Ba at 2.85 Å
F ×8; neighbours 1 Cr at 1.90 Å, 1 Ca at 2.33 Å, 2 Ba at 2.99–3.16 Å
F ×8; neighbours 1 Cr at 1.91 Å, 1 Cu at 2.32 Å, 2 Ba at 2.77–2.82 Å
F ×8; neighbours 1 Cu at 1.87 Å, 1 Ca at 2.25 Å, 1 Ba at 2.71 Å
F ×8; neighbours 1 Cr at 1.92 Å, 1 Ca at 2.52 Å, 2 Ba at 2.72–2.81 Å
Volume 266.2 Å³ per formula unit, formation energy -6617 kJ/mol

### LaSm3Cr4O12
Space group Pm (No. 6), 20 atoms in the conventional cell
Cell: a = 5.374 Å, b = 7.650 Å, c = 5.507 Å, β = 90.03 °
La ×1; neighbours 12 O at 2.38–3.37 Å
Sm ×1; neighbours 10 O at 2.30–3.22 Å
Sm ×1; neighbours 10 O at 2.31–3.23 Å
Sm ×1; neighbours 10 O at 2.30–3.24 Å
Cr ×2; neighbours 6 O at 1.96–1.99 Å
Cr ×2; neighbours 6 O at 1.96–1.99 Å
O ×2; neighbours 2 Cr at 1.99 Å, 2 Sm at 2.33–2.65 Å, 1 La at 2.63 Å
O ×2; neighbours 2 Cr at 1.97 Å, 1 La at 2.39 Å, 2 Sm at 2.57–2.64 Å
O ×2; neighbours 2 Cr at 1.99 Å, 3 Sm at 2.34–2.70 Å, 1 La at 3.37 Å
O ×2; neighbours 2 Cr at 1.99 Å, 2 Sm at 2.34–2.55 Å, 1 La at 2.71 Å
O ×1; neighbours 2 Cr at 1.99 Å, 2 Sm at 2.30–3.12 Å, 2 La at 2.50–3.11 Å
O ×1; neighbours 2 Cr at 1.98 Å, 2 Sm at 2.36–3.22 Å, 2 La at 2.38–3.05 Å
O ×1; neighbours 2 Cr at 1.96 Å, 4 Sm at 2.30–3.23 Å
O ×1; neighbours 2 Cr at 1.96 Å, 4 Sm at 2.31–3.24 Å
Volume 226.4 Å³ per formula unit, formation energy -6083 kJ/mol